# Crystal structure (computed, from a machine-learned potential, ±0.7 kcal/mol per atom)

Rb3GePSe7
Space group P-1 (No. 2), 24 atoms in the conventional cell
Cell: a = 7.177 Å, b = 9.617 Å, c = 11.906 Å, α = 79.72 °, β = 89.78 °, γ = 68.14 °
Rb ×2 at 0.0653 0.4742 0.7907; neighbours 9 Se at 3.40–4.21 Å
Rb ×2 at 0.6828 0.1236 0.3951; neighbours 9 Se at 3.45–3.80 Å
Rb ×2 at 0.6146 0.1962 0.0149; neighbours 9 Se at 3.46–4.05 Å
Ge ×2 at 0.3989 0.5629 0.3713; neighbours 4 Se at 2.27–2.41 Å
P ×2 at 0.2310 0.0697 0.2179; neighbours 4 Se at 2.16–2.28 Å
Se ×2 at 0.1081 0.2269 0.0554; neighbours 1 P at 2.19 Å, 5 Rb at 3.52–4.05 Å
Se ×2 at 0.0411 0.9311 0.1932; neighbours 1 P at 2.28 Å, 1 Se at 2.34 Å, 4 Rb at 3.54–4.21 Å
Se ×2 at 0.0791 0.7656 0.3690; neighbours 1 Se at 2.34 Å, 1 Ge at 2.39 Å, 3 Rb at 3.62–3.80 Å
Se ×2 at 0.3444 0.3931 0.5312; neighbours 2 Ge at 2.39–2.41 Å, 2 Rb at 3.47–3.72 Å
Se ×2 at 0.4650 0.4816 0.2027; neighbours 1 Ge at 2.27 Å, 5 Rb at 3.53–3.70 Å
Se ×2 at 0.4566 0.0785 0.7784; neighbours 1 P at 2.16 Å, 4 Rb at 3.46–3.82 Å
Se ×2 at 0.1549 0.1681 0.3692; neighbours 1 P at 2.16 Å, 4 Rb at 3.40–3.66 Å
Volume 374.4 Å³ per formula unit, formation energy -222 kcal/mol